Crystal structures (computed, machine-learned potential, ±1.2 kcal/mol per atom)

### Ba3ZrTa4O15
Space group P4bm (No. 100), 46 atoms in the conventional cell
Cell: a = 12.645 Å, c = 3.996 Å
Ba ×4 at 0.3302 0.8302 0.3798; neighbours 15 O at 2.81–3.55 Å
Ba ×2 at 0.5000 0.5000 0.3831; neighbours 12 O at 2.75–2.81 Å
Zr ×2 at 0.5000 0.0000 0.8737; neighbours 6 O at 2.00–2.09 Å
Ta ×8 at 0.4250 0.2865 0.8927; neighbours 6 O at 1.89–2.08 Å
O ×4 at 0.2177 0.7177 0.8730; neighbours 2 Ta at 2.01 Å, 2 Ba at 2.82–2.85 Å
O ×8 at 0.4183 0.2952 0.3741; neighbours 2 Ta at 1.93–2.08 Å, 3 Ba at 2.79–3.55 Å
O ×8 at 0.1647 0.4887 0.8728; neighbours 1 Ta at 1.89 Å, 1 Zr at 2.09 Å, 2 Ba at 2.81–2.85 Å
O ×2 at 0.5000 0.0000 0.3734; neighbours 2 Zr at 2.00 Å, 2 Ba at 3.04 Å
O ×8 at 0.3623 0.4338 0.8737; neighbours 2 Ta at 2.03 Å, 4 Ba at 2.75–3.43 Å
Volume 319.5 Å³ per formula unit, formation energy -1782 kcal/mol
Same arrangement of atoms: Ba3ZrNb4O15, Ba3HfNb4O15, Ba3TiNb4O15

---

### Hf2N2O
Space group P1 (No. 1), 40 atoms in the conventional cell
Cell: a = 8.469 Å, b = 8.779 Å, c = 8.832 Å, α = 107.49 °, β = 101.42 °, γ = 116.76 °
Hf ×1 at 0.8156 0.2693 0.0729; neighbours 3 N at 2.06–2.19 Å, 3 O at 2.09–2.24 Å
Hf ×1 at 0.8170 0.8935 0.0523; neighbours 2 O at 2.09–2.11 Å, 5 N at 2.17–2.55 Å
Hf ×1 at 0.3717 0.6340 0.2891; neighbours 5 N at 2.03–2.98 Å, 1 O at 2.12 Å
Hf ×1 at 0.0219 0.8077 0.7225; neighbours 5 N at 2.07–2.56 Å, 2 O at 2.13–2.24 Å
Hf ×1 at 0.5813 0.0556 0.3535; neighbours 6 N at 2.06–2.65 Å
Hf ×1 at 0.4913 0.4800 0.0088; neighbours 4 O at 2.05–2.18 Å, 2 N at 2.10–2.15 Å
Hf ×1 at 0.1930 0.2217 0.6126; neighbours 2 O at 2.06–2.23 Å, 4 N at 2.09–2.36 Å
Hf ×1 at 0.8291 0.1172 0.7233; neighbours 5 N at 2.09–2.19 Å, 1 O at 2.90 Å
Hf ×1 at 0.0314 0.7220 0.2294; neighbours 4 N at 2.09–2.28 Å, 2 O at 2.13–2.19 Å
Hf ×1 at 0.4778 0.7245 0.6937; neighbours 4 N at 2.08–2.31 Å, 2 O at 2.11–2.52 Å
Hf ×1 at 0.6621 0.4610 0.3661; neighbours 4 N at 2.08–2.23 Å, 3 O at 2.19–2.67 Å
Hf ×1 at 0.8262 0.8686 0.4207; neighbours 6 N at 2.14–2.44 Å
Hf ×1 at 0.0178 0.4245 0.4657; neighbours 3 O at 2.09–2.47 Å, 5 N at 2.12–2.78 Å
Hf ×1 at 0.6791 0.4420 0.7266; neighbours 4 O at 2.08–2.22 Å, 3 N at 2.22–2.48 Å
Hf ×1 at 0.2348 0.1914 0.2684; neighbours 5 N at 2.11–2.30 Å, 1 O at 2.12 Å
Hf ×1 at 0.1391 0.6086 0.9049; neighbours 2 O at 2.02–2.33 Å, 4 N at 2.16–2.32 Å
N ×1 at 0.7144 0.9970 0.8869; neighbours 4 Hf at 2.09–2.17 Å
N ×1 at 0.2499 0.7305 0.7417; neighbours 4 Hf at 2.08–2.54 Å
N ×1 at 0.4933 0.2460 0.4500; neighbours 4 Hf at 2.14–2.23 Å
N ×1 at 0.2937 0.7883 0.1837; neighbours 4 Hf at 2.11–2.23 Å
N ×1 at 0.0198 0.0329 0.6940; neighbours 4 Hf at 2.07–2.19 Å
N ×1 at 0.8718 0.3766 0.8831; neighbours 4 Hf at 2.10–2.31 Å
N ×1 at 0.8846 0.1677 0.5056; neighbours 5 Hf at 2.19–2.36 Å
N ×1 at 0.0603 0.9844 0.3378; neighbours 5 Hf at 2.09–2.55 Å
N ×1 at 0.3974 0.3962 0.1897; neighbours 4 Hf at 2.10–2.17 Å
N ×1 at 0.5731 0.8630 0.5163; neighbours 5 Hf at 2.03–2.52 Å
N ×1 at 0.2759 0.4293 0.5048; neighbours 5 Hf at 2.12–2.98 Å
N ×1 at 0.6123 0.7736 0.1781; neighbours 5 Hf at 2.14–2.65 Å
N ×1 at 0.9613 0.7370 0.9732; neighbours 1 N at 1.54 Å, 5 Hf at 2.27–2.56 Å
N ×1 at 0.7150 0.2510 0.2645; neighbours 4 Hf at 2.06–2.26 Å
N ×1 at 0.9439 0.6973 0.4450; neighbours 5 Hf at 2.12–2.78 Å
N ×1 at 0.0748 0.9449 0.0008; neighbours 1 N at 1.54 Å, 3 Hf at 2.19–2.26 Å
O ×1 at 0.9021 0.4970 0.6415; neighbours 5 Hf at 2.08–2.67 Å
O ×1 at 0.7321 0.4823 0.1134; neighbours 4 Hf at 2.05–2.46 Å
O ×1 at 0.5847 0.6262 0.8528; neighbours 4 Hf at 2.11–2.22 Å
O ×1 at 0.4416 0.2740 0.7743; neighbours 3 Hf at 2.06–2.11 Å
O ×1 at 0.7164 0.6470 0.6262; neighbours 4 Hf at 2.13–2.52 Å
O ×1 at 0.9790 0.1894 0.1974; neighbours 4 Hf at 2.09–2.47 Å
O ×1 at 0.0848 0.5200 0.2702; neighbours 4 Hf at 2.12–2.20 Å
O ×1 at 0.2284 0.4269 0.8584; neighbours 4 Hf at 2.02–2.90 Å
Volume 64.3 Å³ per formula unit, formation energy -238 kcal/mol

---

### LiMgAg2
Space group Fm-3m (No. 225), 16 atoms in the conventional cell
Cell: a = 6.440 Å
Li ×4 at 0.5000 0.0000 0.5000; neighbours 8 Ag at 2.79 Å, 6 Mg at 3.22 Å
Mg ×4 at 0.0000 0.0000 0.5000; neighbours 8 Ag at 2.79 Å, 6 Li at 3.22 Å
Ag ×8 at 0.7500 0.7500 0.7500; neighbours 4 Mg at 2.79 Å, 4 Li at 2.79 Å, 6 Ag at 3.22 Å
Volume 66.8 Å³ per formula unit, formation energy -16 kcal/mol
Same arrangement of atoms: Fe2AlSi, LiZrCu2, CrRu2Al, Ti2ReGa

---

### Na6CaTi3Si2P4O24
Space group P1 (No. 1), 40 atoms in the conventional cell
Cell: a = 8.784 Å, b = 8.797 Å, c = 8.832 Å, α = 60.23 °, β = 60.36 °, γ = 60.81 °
Na ×1 at 0.4894 0.9944 0.5158; neighbours 6 O at 2.38–2.76 Å
Na ×1 at 0.9983 0.4998 0.0105; neighbours 6 O at 2.32–2.50 Å
Na ×1 at 0.5775 0.7994 0.2411; neighbours 7 O at 2.28–3.01 Å
Na ×1 at 0.3782 0.2495 0.7516; neighbours 8 O at 2.28–2.94 Å
Na ×1 at 0.1354 0.2389 0.3715; neighbours 7 O at 2.23–2.87 Å
Na ×1 at 0.9034 0.7418 0.5952; neighbours 8 O at 2.28–2.82 Å
Ca ×1 at 0.1362 0.0621 0.1486; neighbours 6 O at 2.20–2.45 Å
Ti ×1 at 0.6388 0.5508 0.6552; neighbours 6 O at 1.78–2.07 Å
Ti ×1 at 0.8595 0.9396 0.8419; neighbours 6 O at 1.86–2.09 Å
Ti ×1 at 0.3602 0.4456 0.3463; neighbours 6 O at 1.86–2.12 Å
Si ×1 at 0.2509 0.7521 0.5528; neighbours 4 O at 1.58–1.68 Å
Si ×1 at 0.7381 0.2463 0.4685; neighbours 4 O at 1.57–1.66 Å
P ×1 at 0.9561 0.7278 0.2527; neighbours 4 O at 1.51–1.56 Å
P ×1 at 0.0366 0.2677 0.7305; neighbours 4 O at 1.50–1.56 Å
P ×1 at 0.5479 0.7590 0.9431; neighbours 4 O at 1.50–1.57 Å
P ×1 at 0.4791 0.2502 0.0435; neighbours 4 O at 1.52–1.55 Å
O ×1 at 0.4155 0.7103 0.6168; neighbours 1 Si at 1.62 Å, 1 Ti at 1.85 Å, 2 Na at 2.50–2.74 Å
O ×1 at 0.7198 0.7504 0.9601; neighbours 1 P at 1.55 Å, 1 Ti at 2.09 Å, 3 Na at 2.32–2.82 Å
O ×1 at 0.5607 0.2687 0.4343; neighbours 1 Si at 1.63 Å, 1 Ti at 1.90 Å, 2 Na at 2.41–2.46 Å
O ×1 at 0.3031 0.2773 0.0259; neighbours 1 P at 1.52 Å, 3 Na at 2.28–2.57 Å, 1 Ca at 2.45 Å
O ×1 at 0.1226 0.5508 0.2870; neighbours 1 P at 1.55 Å, 1 Ti at 2.05 Å, 1 Na at 2.42 Å
O ×1 at 0.9713 0.8800 0.2723; neighbours 1 P at 1.51 Å, 1 Ca at 2.20 Å, 1 Na at 2.36 Å
O ×1 at 0.8947 0.4469 0.6602; neighbours 1 P at 1.52 Å, 1 Ti at 1.99 Å, 1 Na at 2.40 Å
O ×1 at 0.9835 0.1034 0.7679; neighbours 1 P at 1.56 Å, 1 Ti at 1.89 Å, 1 Na at 2.87 Å
O ×1 at 0.6091 0.7304 0.7616; neighbours 1 P at 1.53 Å, 1 Ti at 2.07 Å, 2 Na at 2.28–2.47 Å
O ×1 at 0.0597 0.7627 0.7284; neighbours 1 Si at 1.63 Å, 1 Ti at 1.91 Å, 2 Na at 2.32–2.45 Å
O ×1 at 0.4383 0.2444 0.2363; neighbours 1 P at 1.54 Å, 1 Ti at 2.10 Å, 2 Na at 2.33–2.42 Å
O ×1 at 0.9125 0.2740 0.2916; neighbours 1 Si at 1.57 Å, 2 Na at 2.23–2.32 Å, 1 Ca at 2.29 Å
O ×1 at 0.4792 0.6017 0.1216; neighbours 1 P at 1.57 Å, 1 Ti at 1.89 Å, 1 Na at 3.01 Å
O ×1 at 0.2545 0.9332 0.3761; neighbours 1 Si at 1.58 Å, 1 Ca at 2.25 Å, 2 Na at 2.35–2.38 Å
O ×1 at 0.5539 0.4109 0.9027; neighbours 1 P at 1.53 Å, 1 Ti at 1.86 Å
O ×1 at 0.7776 0.0499 0.6412; neighbours 1 Si at 1.66 Å, 1 Ti at 1.86 Å, 2 Na at 2.54–2.94 Å
O ×1 at 0.3983 0.9418 0.9417; neighbours 1 P at 1.50 Å, 1 Ca at 2.27 Å, 1 Na at 2.34 Å
O ×1 at 0.2820 0.5813 0.4943; neighbours 1 Si at 1.68 Å, 1 Ti at 1.86 Å, 2 Na at 2.70–2.75 Å
O ×1 at 0.6306 0.0696 0.0104; neighbours 1 P at 1.55 Å, 1 Ti at 2.01 Å, 1 Na at 2.31 Å
O ×1 at 0.6553 0.3961 0.5691; neighbours 1 Si at 1.63 Å, 1 Ti at 1.78 Å, 1 Na at 2.70 Å
O ×1 at 0.7671 0.7026 0.3999; neighbours 1 P at 1.56 Å, 1 Ti at 2.03 Å, 3 Na at 2.28–2.76 Å
O ×1 at 0.9447 0.7706 0.0670; neighbours 1 P at 1.53 Å, 1 Ti at 2.04 Å, 2 Na at 2.45–2.74 Å
O ×1 at 0.2256 0.2542 0.5724; neighbours 1 P at 1.55 Å, 1 Ti at 2.12 Å, 3 Na at 2.35–2.51 Å
O ×1 at 0.0548 0.2641 0.8926; neighbours 1 P at 1.50 Å, 1 Ca at 2.27 Å, 2 Na at 2.44–2.50 Å
Volume 487.7 Å³ per formula unit, formation energy -2623 kcal/mol